## Crystal structures (calculated, machine-learned potential, ±0.05 eV per atom)

### TiOF2
Space group P2_1 (No. 4), 16 atoms in the conventional cell
Cell: a = 4.903 Å, b = 9.043 Å, c = 5.015 Å, β = 118.65 °
Ti ×2 at 0.4324 0.4448 0.7972; neighbours 2 O at 1.72–1.87 Å, 4 F at 1.88–2.08 Å
Ti ×2 at 0.8863 0.1890 0.8205; neighbours 2 O at 1.72–1.88 Å, 4 F at 1.92–2.13 Å
O ×2 at 0.8075 0.0574 0.5005; neighbours 2 Ti at 1.72–1.88 Å
O ×2 at 0.1524 0.3055 0.8013; neighbours 2 Ti at 1.72–1.87 Å
F ×2 at 0.1889 0.0642 0.1304; neighbours 2 Ti at 1.92–2.02 Å
F ×2 at 0.4333 0.5513 0.1203; neighbours 2 Ti at 1.88–2.13 Å
F ×2 at 0.2028 0.8092 0.9100; neighbours 2 Ti at 1.94–2.08 Å
F ×2 at 0.5259 0.3090 0.5448; neighbours 2 Ti at 1.97 Å
Volume 48.8 Å³ per formula unit, formation energy -13.68 eV per formula unit

### FeH10NS2O11
Space group P2_1/c (No. 14), 100 atoms in the conventional cell
Cell: a = 10.390 Å, b = 10.908 Å, c = 9.358 Å, β = 92.30 °
Fe ×4 at 0.6552 0.6593 0.5096; neighbours 5 O at 1.91–1.98 Å
H ×4 at 0.8513 0.3568 0.0414; neighbours 1 O at 1.00 Å
H ×4 at 0.9028 0.5480 0.8576; neighbours 1 N at 1.03 Å
H ×4 at 0.8471 0.5574 0.0223; neighbours 1 N at 1.04 Å
H ×4 at 0.7533 0.4946 0.8872; neighbours 1 N at 1.03 Å
H ×4 at 0.8372 0.4084 0.5080
H ×4 at 0.8763 0.4446 0.4578
H ×4 at 0.4930 0.8440 0.5625; neighbours 1 O at 0.98 Å
H ×4 at 0.4997 0.8193 0.3942; neighbours 1 O at 0.99 Å
H ×4 at 0.2786 0.6690 0.7693; neighbours 1 O at 0.97 Å
H ×4 at 0.1379 0.7180 0.7588; neighbours 1 O at 0.97 Å
S ×4 at 0.5158 0.4965 0.7172; neighbours 4 O at 1.46–1.50 Å
S ×4 at 0.8386 0.7773 0.7608; neighbours 4 O at 1.44–1.52 Å
N ×4 at 0.8458 0.5050 0.9297; neighbours 3 H at 1.03 Å, 1 O at 1.40 Å
O ×4 at 0.5847 0.4519 0.8458; neighbours 1 S at 1.46 Å
O ×4 at 0.4565 0.6157 0.7392; neighbours 1 S at 1.46 Å
O ×4 at 0.4163 0.4051 0.6743; neighbours 1 S at 1.48 Å, 1 Fe at 1.98 Å
O ×4 at 0.6080 0.5055 0.5988; neighbours 1 S at 1.50 Å, 1 Fe at 1.94 Å
O ×4 at 0.9492 0.6980 0.7550; neighbours 1 S at 1.44 Å
O ×4 at 0.7233 0.7121 0.6945; neighbours 1 S at 1.50 Å, 1 Fe at 1.93 Å
O ×4 at 0.8061 0.7889 0.9171; neighbours 1 S at 1.52 Å, 1 Fe at 1.91 Å
O ×4 at 0.8531 0.8974 0.7001; neighbours 1 S at 1.44 Å
O ×4 at 0.5284 0.7897 0.4899; neighbours 2 H at 0.98 Å, 1 Fe at 1.94 Å
O ×4 at 0.9001 0.1104 0.4598; neighbours 1 H at 1.00 Å, 1 N at 1.40 Å
O ×4 at 0.2127 0.7087 0.8228; neighbours 2 H at 0.97 Å
Volume 264.9 Å³ per formula unit, formation energy -26.78 eV per formula unit